Relaxed crystal structure (calculated, machine-learned potential, ±0.7 kcal/mol per atom)

C6F5
Space group Fdd2 (No. 43), 176 atoms in the conventional cell
Cell: a = 13.244 Å, b = 25.762 Å, c = 6.167 Å
C ×16; neighbours 1 F at 1.33 Å, 2 C at 1.38 Å
C ×16; neighbours 1 F at 1.33 Å, 2 C at 1.38 Å
C ×16; neighbours 1 F at 1.32 Å, 2 C at 1.38 Å
C ×16; neighbours 1 F at 1.33 Å, 2 C at 1.38 Å
C ×16; neighbours 3 C at 1.39–1.48 Å
C ×16; neighbours 1 F at 1.33 Å, 2 C at 1.38 Å
F ×16; neighbours 1 C at 1.33 Å
F ×16; neighbours 1 C at 1.32 Å
F ×16; neighbours 1 C at 1.33 Å
F ×16; neighbours 1 C at 1.33 Å
F ×16; neighbours 1 C at 1.33 Å
Volume 131.5 Å³ per formula unit, formation energy -201 kcal/mol